## Polymorphs of NaRuO2 (computed, ±3 kJ/mol)

1) C2/m, 41.9 Å³ per formula unit, relative energy 0.0 kJ/mol; a = 5.619 Å, b = 2.833 Å, c = 5.509 Å, β = 106.9 °
   Na (0.500, 0.500, 0.000): 6 O at 2.31–2.39 Å
   Ru (0.000, 0.500, 0.500): 6 O at 2.06–2.09 Å
   O (0.742, 0.500, 0.707): 3 Ru at 2.06–2.09 Å, 3 Na at 2.31–2.39 Å
2) Pm, 42.9 Å³ per formula unit, relative energy 19.3 kJ/mol; a = 4.975 Å, b = 3.140 Å, c = 5.717 Å, β = 106.2 °
   Na (0.871, 0.000, 0.996): 6 O at 2.31–2.44 Å
   Na (0.371, 0.500, 0.985): 6 O at 2.26–2.52 Å
   Ru (0.536, 0.500, 0.500): 6 O at 2.05–2.09 Å
   Ru (0.011, 0.000, 0.506): 6 O at 2.06–2.09 Å
   O (0.431, 0.000, 0.697): 3 Ru at 2.07 Å, 3 Na at 2.35–2.37 Å
   O (0.939, 0.500, 0.721): 3 Ru at 2.05–2.09 Å, 3 Na at 2.26–2.31 Å
   O (0.117, 0.500, 0.309): 3 Ru at 2.06–2.09 Å, 3 Na at 2.44–2.52 Å
   O (0.607, 0.000, 0.284): 3 Ru at 2.06–2.09 Å, 3 Na at 2.38 Å


## Polymorphs of NaSb3O8 (±8 kJ/mol)

1) Ibam, 131.5 Å³ per formula unit, energy above the lowest 88.1 kJ/mol
   Na: 8 O at 2.48–2.54 Å
   Sb: 5 to 8 O at 1.93–2.16 Å
   O: 2 to 3 Sb at 1.93–2.16 Å, 0 to 2 Na at 2.48–2.54 Å

2) P2_1/c, 139.5 Å³ per formula unit, energy above the lowest 0.0 kJ/mol
   Na: 6 O at 2.17–2.23 Å
   Sb: 6 O at 1.93–2.09 Å
   O: 2 to 3 Sb at 1.93–2.09 Å, 0 to 1 Na at 2.17–2.23 Å

3) P2_1/c, 137.9 Å³ per formula unit, energy above the lowest 5.4 kJ/mol
   Na: 7 O at 2.19–2.87 Å
   Sb: 6 O at 1.91–2.23 Å
   O: 2 to 3 Sb at 1.91–2.23 Å, 0 to 2 Na at 2.19–2.87 Å


## Polymorphs of NaSbN2 (±0.6 kcal/mol)

A) Pbca, 60.6 Å³ per formula unit, energy above the lowest 7.7 kcal/mol; a = 5.580 Å, b = 11.258 Å, c = 15.442 Å
   Na (0.273, 0.002, 0.444): 5 N at 2.33–2.74 Å
   Na (0.277, 0.280, 0.314): 4 N at 2.44–2.69 Å
   Sb (0.785, 0.017, 0.311): 4 N at 1.97 Å
   Sb (0.766, 0.269, 0.435): 4 N at 1.97 Å
   N (0.024, 0.333, 0.509): 2 Sb at 1.97 Å, 2 Na at 2.43 Å
   N (0.589, 0.414, 0.404): 2 Sb at 1.97 Å, 3 Na at 2.33–2.74 Å
   N (0.888, 0.183, 0.332): 2 Sb at 1.98 Å, 2 Na at 2.44–2.58 Å
   N (0.558, 0.477, 0.200): 2 Sb at 1.98 Å, 2 Na at 2.43–2.54 Å

B) R-3m, 49.4 Å³ per formula unit, energy above the lowest 0.0 kcal/mol; a = 3.157 Å, c = 17.154 Å
   Na (0.667, 0.333, 0.833): 6 N at 2.52 Å
   Sb (0.000, 0.000, 0.000): 6 N at 2.14 Å
   N (0.000, 0.000, 0.732): 3 Sb at 2.14 Å, 3 Na at 2.52 Å


## Polymorphs of NaSbO12 (±9 kJ/mol)

1) P4_2/n, 264.9 Å³ per formula unit, energy above the lowest 0.0 kJ/mol; a = 8.816 Å, c = 6.816 Å
   Na: 8 O at 2.36–2.99 Å
   Sb: 4 O at 1.88 Å
   O: 0 to 1 O at 1.21 Å, 0 to 1 Na at 2.36–2.99 Å, 0 to 1 Sb at 1.88 Å
2) P1, 229.8 Å³ per formula unit, energy above the lowest 125.1 kJ/mol; a = 7.966 Å, b = 8.230 Å, c = 8.487 Å, α = 90.2 °, β = 110.7 °, γ = 116.0 °
   Na: 6 to 7 O at 2.31–3.01 Å
   Sb: 4 O at 2.01–2.25 Å
   O: 1 to 2 O at 1.20–1.46 Å, 0 to 1 Sb at 2.01–2.25 Å, 0 to 2 Na at 2.31–3.01 Å


## Polymorphs of NaSe (±7 meV/atom)

1) P6_3/mmc, 49.7 Å³ per formula unit, energy above the lowest 0 meV/atom
   Na: 6 Se at 3.05 Å
   Na: 6 Se at 2.94 Å
   Se: 1 Se at 2.43 Å, 6 Na at 2.94–3.05 Å
2) Fm-3m, 50.4 Å³ per formula unit, energy above the lowest 521 meV/atom
   Na: 6 Se at 2.93 Å
   Se: 6 Na at 2.93 Å


## Polymorphs of NaSeO3 (±3 kJ/mol)

A) C2/c, 78.8 Å³ per formula unit, energy above the lowest 0.0 kJ/mol; a = 20.857 Å, b = 5.874 Å, c = 10.528 Å, β = 102.1 °
   Na: 5 to 6 O at 2.27–2.52 Å
   Se: 3 to 4 O at 1.61–2.05 Å
   O: 1 to 2 Se at 1.61–2.05 Å, 0 to 3 Na at 2.27–2.52 Å
B) C2/c, 85.7 Å³ per formula unit, energy above the lowest 9.2 kJ/mol; a = 24.661 Å, b = 5.954 Å, c = 9.345 Å, β = 91.8 °
   Na: 6 to 7 O at 2.35–2.92 Å
   Se: 3 to 4 O at 1.62–2.06 Å
   O: 1 to 2 Se at 1.62–2.06 Å, 0 to 3 Na at 2.35–2.92 Å